Crystal structures (calculated, from a machine-learned potential, ±0.03 eV/atom)

### Zn2Nb2SbO8
Space group P-1 (No. 2), 26 atoms in the conventional cell
Cell: a = 5.359 Å, b = 5.800 Å, c = 10.646 Å, α = 75.73 °, β = 87.56 °, γ = 88.74 °
Nb ×2; neighbours 6 O at 1.95–2.24 Å
Nb ×2; neighbours 6 O at 1.80–2.22 Å
Zn ×2; neighbours 4 O at 1.96–2.06 Å
Zn ×2; neighbours 4 O at 1.93–2.04 Å
Sb ×2; neighbours 4 O at 2.04–2.45 Å
O ×2; neighbours 2 Nb at 1.94 Å
O ×2; neighbours 2 Nb at 2.01–2.24 Å, 1 Sb at 2.06 Å
O ×2; neighbours 2 Sb at 2.04–2.10 Å, 1 Nb at 2.13 Å
O ×2; neighbours 1 Nb at 1.80 Å, 1 Sb at 2.45 Å
O ×2; neighbours 1 Zn at 1.96 Å, 2 Nb at 1.97–2.22 Å
O ×2; neighbours 1 Zn at 1.95 Å, 2 Nb at 2.03–2.13 Å
O ×2; neighbours 3 Zn at 1.96–2.04 Å, 1 Nb at 2.03 Å
O ×2; neighbours 3 Zn at 1.93–2.06 Å, 1 Nb at 2.04 Å
Volume 160.2 Å³ per formula unit, formation energy -2.171 eV/atom

### Sc11Nb3O24
Space group P1 (No. 1), 76 atoms in the conventional cell
Cell: a = 6.053 Å, b = 6.081 Å, c = 23.492 Å, α = 92.96 °, β = 92.88 °, γ = 99.24 °
Sc: neighbours 6 to 7 O at 2.00–2.84 Å
Nb: neighbours 6 to 7 O at 1.89–2.44 Å
O: neighbours 0 to 2 Nb at 1.89–2.44 Å, 2 to 4 Sc at 2.00–2.84 Å
Volume 425.4 Å³ per formula unit, formation energy -3.690 eV/atom

### Sc11Nb3O24
Space group P1 (No. 1), 38 atoms in the conventional cell
Cell: a = 7.839 Å, b = 7.858 Å, c = 7.894 Å, α = 71.28 °, β = 72.23 °, γ = 72.28 °
Sc ×1; neighbours 7 O at 2.02–2.56 Å
Sc ×1; neighbours 7 O at 2.05–2.87 Å
Sc ×1; neighbours 7 O at 2.01–2.48 Å
Sc ×1; neighbours 7 O at 2.06–2.60 Å
Sc ×1; neighbours 7 O at 2.08–2.50 Å
Sc ×1; neighbours 7 O at 2.01–2.73 Å
Sc ×1; neighbours 7 O at 2.05–2.56 Å
Sc ×1; neighbours 7 O at 2.06–2.67 Å
Sc ×1; neighbours 7 O at 2.01–2.64 Å
Sc ×1; neighbours 7 O at 2.05–2.65 Å
Sc ×1; neighbours 7 O at 2.03–2.44 Å
Nb ×1; neighbours 6 O at 1.93–2.06 Å
Nb ×1; neighbours 6 O at 1.92–2.15 Å
Nb ×1; neighbours 7 O at 1.93–2.76 Å
O ×1; neighbours 1 Nb at 1.99 Å, 3 Sc at 2.14–2.48 Å
O ×1; neighbours 2 Nb at 1.95–2.76 Å, 2 Sc at 2.11–2.15 Å
O ×1; neighbours 4 Sc at 2.01–2.16 Å
O ×1; neighbours 1 Nb at 1.98 Å, 3 Sc at 2.12–2.56 Å
O ×1; neighbours 4 Sc at 2.03–2.15 Å
O ×1; neighbours 4 Sc at 2.05–2.17 Å
O ×1; neighbours 1 Nb at 1.93 Å, 3 Sc at 2.15–2.28 Å
O ×1; neighbours 1 Nb at 2.08 Å, 3 Sc at 2.09–2.19 Å
O ×1; neighbours 1 Nb at 1.94 Å, 3 Sc at 2.12–2.56 Å
O ×1; neighbours 1 Nb at 1.97 Å, 3 Sc at 2.10–2.27 Å
O ×1; neighbours 2 Nb at 2.02–2.06 Å, 2 Sc at 2.21–2.87 Å
O ×1; neighbours 2 Nb at 1.98–2.15 Å, 2 Sc at 2.18–2.67 Å
O ×1; neighbours 1 Nb at 1.92 Å, 3 Sc at 2.14–2.60 Å
O ×1; neighbours 1 Nb at 1.93 Å, 3 Sc at 2.12–2.65 Å
O ×1; neighbours 1 Nb at 2.05 Å, 3 Sc at 2.06–2.22 Å
O ×1; neighbours 1 Nb at 1.98 Å, 3 Sc at 2.10–2.44 Å
O ×1; neighbours 4 Sc at 2.05–2.13 Å
O ×1; neighbours 4 Sc at 2.01–2.17 Å
O ×1; neighbours 4 Sc at 2.05–2.14 Å
O ×1; neighbours 4 Sc at 2.02–2.17 Å
O ×1; neighbours 1 Nb at 1.97 Å, 3 Sc at 2.12–2.50 Å
O ×1; neighbours 4 Sc at 2.01–2.17 Å
O ×1; neighbours 1 Nb at 1.94 Å, 3 Sc at 2.11–2.73 Å
O ×1; neighbours 1 Nb at 1.96 Å, 3 Sc at 2.16–2.64 Å
Volume 426.9 Å³ per formula unit, formation energy -3.693 eV/atom